Polymorphs of Sr2ZrVO6 (calculated, machine-learned potential, ±6 kJ/mol)

1) P-1, 125.3 Å³ per formula unit, relative energy 1.2 kJ/mol; a = 5.574 Å, b = 5.640 Å, c = 18.538 Å, α = 82.3 °, β = 90.0 °, γ = 60.5 °
   Sr: 12 O at 2.57–3.12 Å
   Zr: 6 O at 2.01–2.15 Å
   V: 6 O at 1.83–1.98 Å
   O: 1 V at 1.83–1.98 Å, 1 Zr at 2.01–2.15 Å, 4 Sr at 2.57–3.12 Å

2) Imma, 126.0 Å³ per formula unit, relative energy 10.8 kJ/mol; a = 7.934 Å, b = 8.008 Å, c = 15.863 Å
   Sr: 12 O at 2.78–2.84 Å
   Zr: 6 O at 2.02–2.13 Å
   V: 6 O at 1.84–1.96 Å
   O: 1 V at 1.84–1.96 Å, 1 Zr at 2.02–2.13 Å, 4 Sr at 2.78–2.84 Å

3) P2_1/m, 125.2 Å³ per formula unit, relative energy 0.0 kJ/mol; a = 5.571 Å, b = 8.077 Å, c = 11.132 Å, β = 90.0 °
   Sr: 12 O at 2.59–3.11 Å
   Zr: 6 O at 2.02–2.16 Å
   V: 6 O at 1.84–1.98 Å
   O: 1 V at 1.84–1.98 Å, 1 Zr at 2.02–2.16 Å, 4 Sr at 2.59–3.11 Å

Polymorphs of Sr3As2O8 (±7 meV/atom)

1) P2_1/c, 224.6 Å³ per formula unit, energy above the lowest 81 meV/atom; a = 5.898 Å, b = 10.427 Å, c = 9.374 Å, β = 128.8 °
   Sr: 6 O at 2.43–3.15 Å
   As: 4 O at 1.67–1.69 Å
   O: 1 As at 1.67–1.69 Å, 2 to 3 Sr at 2.43–3.15 Å

2) R-3m, 177.7 Å³ per formula unit, energy above the lowest 0 meV/atom; a = 5.554 Å, c = 19.951 Å
   Sr: 10 to 12 O at 2.38–3.21 Å
   As: 4 O at 1.67 Å
   O: 1 As at 1.67 Å, 4 Sr at 2.38–3.21 Å

3) P2_1/c, 208.9 Å³ per formula unit, energy above the lowest 101 meV/atom; a = 6.924 Å, b = 9.798 Å, c = 12.404 Å, β = 96.7 °
   Sr: 6 to 8 O at 2.38–3.33 Å
   As: 4 O at 1.67–1.71 Å
   O: 1 As at 1.67–1.71 Å, 2 to 3 Sr at 2.38–3.33 Å

4) P-1, 203.9 Å³ per formula unit, energy above the lowest 40 meV/atom; a = 7.011 Å, b = 9.758 Å, c = 11.995 Å, α = 89.3 °, β = 90.0 °, γ = 83.8 °
   Sr: 7 to 8 O at 2.41–3.17 Å
   As: 4 O at 1.66–1.70 Å
   O: 1 As at 1.66–1.70 Å, 2 to 3 Sr at 2.41–3.17 Å

Polymorphs of Sr3BiAs

A) Pm, 201.1 Å³ per formula unit, relative energy 12 meV/atom; a = 5.849 Å, b = 5.807 Å, c = 5.922 Å, β = 91.2 °
   Sr (0.001, 0.500, 0.465): 2 As at 2.92–2.96 Å, 2 Bi at 3.72 Å, 8 Sr at 3.81–4.42 Å
   Sr (0.494, 0.000, 0.454): 2 As at 2.92 Å, 2 Bi at 3.60–3.79 Å, 8 Sr at 3.97–4.35 Å
   Sr (0.541, 0.500, 0.999): 2 As at 2.91–3.03 Å, 8 Sr at 3.81–4.42 Å, 2 Bi at 3.84 Å
   Bi (0.966, 0.000, 0.073): 6 Sr at 3.60–3.84 Å
   As (0.498, 0.500, 0.508): 6 Sr at 2.91–3.03 Å
B) Imm2, 219.3 Å³ per formula unit, relative energy 0 meV/atom; a = 4.742 Å, b = 6.162 Å, c = 15.012 Å
   Sr (0.500, 0.500, 0.499): 2 As at 3.18 Å, 2 Bi at 3.31 Å, 11 Sr at 4.08–4.82 Å
   Sr (0.000, 0.000, 0.417): 2 As at 3.10 Å, 2 Bi at 3.27 Å, 7 Sr at 4.08–4.74 Å
   Sr (0.500, 0.500, 0.189): 2 As at 3.16 Å, 2 Bi at 3.33 Å, 8 Sr at 4.08–4.82 Å
   Bi (0.000, 0.500, 0.345): 6 Sr at 3.27–3.33 Å
   As (0.500, 0.000, 0.550): 6 Sr at 3.10–3.18 Å